Crystal structure (calculated, ±0.03 eV per atom)

### Fe3V2P6TeO24
Space group P1 (No. 1), 36 atoms in the conventional cell
Cell: a = 8.281 Å, b = 8.284 Å, c = 8.306 Å, α = 62.65 °, β = 62.67 °, γ = 62.74 °
V ×1 at 0.9987 0.9988 0.9989
V ×1 at 0.4992 0.5001 0.4992
Fe ×1 at 0.3500 0.3497 0.3491
Fe ×1 at 0.1418 0.1411 0.1415
Fe ×1 at 0.6513 0.6509 0.6522
Te ×1 at 0.8449 0.8456 0.8459
P ×1 at 0.0690 0.4444 0.7496
P ×1 at 0.4436 0.7495 0.0686
P ×1 at 0.7495 0.0684 0.4434
P ×1 at 0.2504 0.9441 0.5425
P ×1 at 0.5424 0.2509 0.9439
P ×1 at 0.9435 0.5415 0.2504
O ×1 at 0.5264 0.6739 0.9031
O ×1 at 0.6727 0.9033 0.5242
O ×1 at 0.9046 0.5266 0.6723
O ×1 at 0.0610 0.2491 0.9008
O ×1 at 0.0697 0.5794 0.8259
O ×1 at 0.2667 0.4180 0.5923
O ×1 at 0.2487 0.9017 0.0600
O ×1 at 0.4159 0.5920 0.2646
O ×1 at 0.1890 0.9759 0.3833
O ×1 at 0.5930 0.2657 0.4156
O ×1 at 0.0844 0.9302 0.7441
O ×1 at 0.3834 0.1889 0.9746
O ×1 at 0.5783 0.8257 0.0706
O ×1 at 0.9020 0.0599 0.2488
O ×1 at 0.4069 0.7461 0.5704
O ×1 at 0.8254 0.0684 0.5789
O ×1 at 0.5701 0.4082 0.7472
O ×1 at 0.7443 0.0849 0.9298
O ×1 at 0.7453 0.5679 0.4077
O ×1 at 0.9748 0.3830 0.1880
O ×1 at 0.9294 0.7437 0.0856
O ×1 at 0.1041 0.5070 0.3120
O ×1 at 0.3109 0.1052 0.5095
O ×1 at 0.5086 0.3103 0.1054
Volume 427.0 Å³ per formula unit, formation energy -79.41 eV per formula unit